## Crystal structure (computed, ±3 kJ/mol per atom)

### K2MgWP2O10
Space group P1 (No. 1), 64 atoms in the conventional cell
Cell: a = 9.090 Å, b = 9.118 Å, c = 10.724 Å, α = 90.36 °, β = 90.57 °, γ = 90.17 °
K: neighbours 7 to 10 O at 2.58–3.54 Å
Mg: neighbours 6 O at 1.97–2.14 Å
P: neighbours 4 O at 1.50–1.59 Å
W: neighbours 6 O at 1.75–2.11 Å
O: neighbours 0 to 1 W at 1.75–2.11 Å, 0 to 1 Mg at 1.97–2.14 Å, 1 to 3 K at 2.58–3.54 Å, 0 to 1 P at 1.50–1.59 Å
Volume 222.2 Å³ per formula unit, formation energy -4072 kJ/mol